## Relaxed crystal structure (calculated, from a machine-learned potential, ±0.7 kcal/mol per atom)

Li2Mn3B3O9
Space group P1 (No. 1), 34 atoms in the conventional cell
Cell: a = 6.153 Å, b = 8.057 Å, c = 8.652 Å, α = 117.14 °, β = 110.21 °, γ = 91.35 °
Li ×1 at 0.1458 0.6920 0.7087; neighbours 4 O at 1.88–1.99 Å
Li ×1 at 0.8647 0.0205 0.3036; neighbours 4 O at 1.86–2.02 Å
Li ×1 at 0.2567 0.2850 0.9871; neighbours 4 O at 1.87–1.95 Å
Li ×1 at 0.7255 0.2817 0.9750; neighbours 5 O at 1.89–2.29 Å
Mn ×1 at 0.3147 0.9822 0.6081; neighbours 5 O at 1.88–2.04 Å
Mn ×1 at 0.8338 0.9705 0.6574; neighbours 6 O at 2.08–2.36 Å
Mn ×1 at 0.5079 0.6307 0.0174; neighbours 5 O at 1.92–1.97 Å
Mn ×1 at 0.0017 0.7091 0.0212; neighbours 5 O at 2.06–2.31 Å
Mn ×1 at 0.6739 0.3750 0.3785; neighbours 5 O at 1.98–2.22 Å
Mn ×1 at 0.1644 0.3381 0.3384; neighbours 5 O at 2.11–2.21 Å
B ×1 at 0.5811 0.3441 0.6881; neighbours 3 O at 1.34–1.40 Å
B ×1 at 0.1053 0.3266 0.6658; neighbours 3 O at 1.36–1.39 Å
B ×1 at 0.9150 0.6639 0.3300; neighbours 3 O at 1.35–1.40 Å
B ×1 at 0.4052 0.6620 0.3181; neighbours 3 O at 1.36–1.39 Å
B ×1 at 0.4952 0.9956 0.9990; neighbours 3 O at 1.36–1.40 Å
B ×1 at 0.9960 0.0058 0.9915; neighbours 3 O at 1.37 Å
O ×1 at 0.9559 0.8232 0.8449; neighbours 1 B at 1.38 Å, 1 Li at 1.94 Å, 2 Mn at 2.06–2.36 Å
O ×1 at 0.4493 0.7995 0.9058; neighbours 1 B at 1.37 Å, 1 Li at 1.88 Å, 1 Mn at 1.97 Å
O ×1 at 0.0272 0.4093 0.5562; neighbours 1 B at 1.36 Å, 1 Li at 1.99 Å, 2 Mn at 2.11–2.17 Å
O ×1 at 0.4993 0.3875 0.5497; neighbours 1 B at 1.34 Å, 2 Mn at 2.08–2.11 Å
O ×1 at 0.6906 0.4821 0.8810; neighbours 1 B at 1.40 Å, 2 Mn at 1.94–2.16 Å, 1 Li at 2.10 Å
O ×1 at 0.2236 0.4350 0.8587; neighbours 1 B at 1.37 Å, 1 Mn at 1.92 Å, 1 Li at 1.95 Å
O ×1 at 0.0548 0.0380 0.1722; neighbours 1 B at 1.37 Å, 1 Li at 1.93 Å, 2 Mn at 2.11–2.31 Å
O ×1 at 0.6030 0.0990 0.1912; neighbours 1 B at 1.36 Å, 1 Li at 1.86 Å, 1 Mn at 1.98 Å
O ×1 at 0.0614 0.1284 0.5838; neighbours 1 B at 1.39 Å, 2 Mn at 1.99–2.29 Å, 1 Li at 2.02 Å
O ×1 at 0.5682 0.1567 0.6528; neighbours 1 B at 1.39 Å, 2 Mn at 1.88–2.25 Å, 1 Li at 2.29 Å
O ×1 at 0.9732 0.1518 0.9499; neighbours 1 B at 1.38 Å, 2 Li at 1.87 Å, 1 Mn at 2.08 Å
O ×1 at 0.4320 0.0910 0.8945; neighbours 1 B at 1.40 Å, 2 Li at 1.94–2.03 Å, 1 Mn at 2.04 Å
O ×1 at 0.8234 0.7529 0.2243; neighbours 1 B at 1.39 Å, 1 Li at 1.92 Å, 2 Mn at 1.96–2.28 Å
O ×1 at 0.3533 0.7297 0.1909; neighbours 1 B at 1.39 Å, 2 Mn at 1.93–2.10 Å
O ×1 at 0.4877 0.7920 0.5092; neighbours 1 B at 1.38 Å, 2 Mn at 1.93–2.13 Å
O ×1 at 0.0515 0.7820 0.5236; neighbours 1 B at 1.40 Å, 2 Mn at 1.93–2.24 Å, 1 Li at 1.97 Å
O ×1 at 0.8704 0.4721 0.2524; neighbours 1 B at 1.35 Å, 1 Li at 2.00 Å, 2 Mn at 2.21 Å
O ×1 at 0.3803 0.4710 0.2548; neighbours 1 B at 1.36 Å, 1 Li at 1.94 Å, 2 Mn at 2.12–2.18 Å
Volume 174.8 Å³ per formula unit, formation energy −937 kcal/mol